Crystal structures (computed, from a machine-learned potential, ±0.05 eV/atom)

Mo2WTe4S2
Space group P-6m2 (No. 187), 9 atoms in the conventional cell
Cell: a = 3.377 Å, c = 28.997 Å
Te ×2 at 0.6667 0.3333 0.7104; neighbours 3 Mo at 2.69 Å
Te ×2 at 0.6667 0.3333 0.1618; neighbours 3 Mo at 2.69 Å
Mo ×2 at 0.3333 0.6667 0.7742; neighbours 6 Te at 2.69 Å, 6 Mo at 3.38 Å
W ×1 at 0.6667 0.3333 0.0000; neighbours 6 S at 2.46 Å
S ×2 at 0.3333 0.6667 0.0516; neighbours 3 W at 2.46 Å
Volume 286.3 Å³ per formula unit, formation energy -0.420 eV/atom

Mn5H8SO12
Space group P-1 (No. 2), 52 atoms in the conventional cell
Cell: a = 6.764 Å, b = 9.114 Å, c = 9.501 Å, α = 67.09 °, β = 83.33 °, γ = 74.16 °
Mn ×2 at 0.2339 0.8173 0.5330; neighbours 6 O at 2.07–2.39 Å
Mn ×2 at 0.1322 0.0696 0.8562; neighbours 6 O at 1.85–2.52 Å, 1 Mn at 2.78 Å
Mn ×2 at 0.3547 0.5521 0.3390; neighbours 6 O at 2.18–2.33 Å
Mn ×2 at 0.6121 0.3463 0.0796; neighbours 4 O at 1.83–1.92 Å, 1 Mn at 2.71 Å
Mn ×2 at 0.6411 0.0393 0.8807; neighbours 1 H at 1.54 Å, 5 O at 1.83–2.19 Å, 2 Mn at 2.78 Å
H ×2 at 0.6035 0.9217 0.8121; neighbours 1 Mn at 1.54 Å
H ×2 at 0.0086 0.3657 0.8045; neighbours 1 O at 0.96 Å
H ×2 at 0.1939 0.3567 0.0139
H ×2 at 0.5209 0.7828 0.3390; neighbours 1 O at 0.98 Å
H ×2 at 0.8695 0.6222 0.9237
H ×2 at 0.8155 0.2118 0.9417; neighbours 1 O at 1.01 Å
H ×2 at 0.9300 0.1810 0.2056; neighbours 1 O at 0.98 Å
H ×2 at 0.2254 0.5122 0.6382; neighbours 1 O at 0.96 Å
S ×2 at 0.2554 0.2013 0.4691; neighbours 4 O at 1.47–1.49 Å
O ×2 at 0.3583 0.1190 0.9187; neighbours 3 Mn at 1.89–1.92 Å
O ×2 at 0.9206 0.9740 0.8653; neighbours 3 Mn at 1.83–2.52 Å
O ×2 at 0.7153 0.1600 0.0197; neighbours 1 H at 1.01 Å, 3 Mn at 1.92–2.19 Å
O ×2 at 0.6226 0.2039 0.6830; neighbours 1 H at 0.98 Å, 3 Mn at 1.89–2.22 Å
O ×2 at 0.9430 0.2871 0.7981; neighbours 1 H at 0.96 Å, 2 Mn at 1.95–2.33 Å
O ×2 at 0.8118 0.2551 0.2334; neighbours 1 H at 0.98 Å, 2 Mn at 1.88–2.07 Å
O ×2 at 0.1320 0.0985 0.4491; neighbours 1 S at 1.49 Å, 2 Mn at 2.29–2.39 Å
O ×2 at 0.6713 0.4424 0.4304; neighbours 1 H at 0.96 Å, 3 Mn at 2.17–2.22 Å
O ×2 at 0.2728 0.1555 0.6353; neighbours 1 S at 1.48 Å, 1 Mn at 2.14 Å
O ×2 at 0.5375 0.8282 0.5978; neighbours 1 S at 1.47 Å, 1 Mn at 2.25 Å
O ×2 at 0.4673 0.5248 0.1244; neighbours 3 Mn at 1.83–2.18 Å
O ×2 at 0.1522 0.3766 0.3968; neighbours 1 S at 1.47 Å, 1 Mn at 2.25 Å
Volume 259.5 Å³ per formula unit, formation energy -1.385 eV/atom

CaRhO3
Space group Cmcm (No. 63), 20 atoms in the conventional cell
Cell: a = 3.085 Å, b = 9.796 Å, c = 7.236 Å
Ca ×4 at 0.5000 0.2502 0.2500; neighbours 8 O at 2.32–2.48 Å
Rh ×4 at 0.0000 0.5000 0.5000; neighbours 6 O at 1.95–2.02 Å
O ×4 at 0.0000 0.4265 0.2500; neighbours 2 Rh at 1.95 Å, 2 Ca at 2.32 Å
O ×8 at 0.0000 0.1281 0.4490; neighbours 2 Rh at 2.02 Å, 3 Ca at 2.43–2.48 Å
Volume 54.7 Å³ per formula unit, formation energy -1.859 eV/atom


Crystal structure (±0.05 eV per atom)

### CaPtSi3
Space group I4mm (No. 107), 10 atoms in the conventional cell
Cell: a = 4.197 Å, c = 9.871 Å
Ca ×2 at 0.0000 0.0000 0.0022; neighbours 12 Si at 3.12–3.31 Å, 5 Pt at 3.28–3.54 Å, 4 Ca at 4.20 Å
Si ×2 at 0.0000 0.0000 0.4038; neighbours 1 Pt at 2.37 Å, 4 Si at 2.53 Å, 4 Ca at 3.12 Å
Si ×4 at 0.5000 0.0000 0.2610; neighbours 2 Pt at 2.40 Å, 2 Si at 2.53 Å, 4 Ca at 3.17–3.31 Å
Pt ×2 at 0.5000 0.5000 0.1435; neighbours 5 Si at 2.37–2.40 Å, 5 Ca at 3.28–3.54 Å
Volume 86.9 Å³ per formula unit, formation energy -2.99 eV per formula unit
Same arrangement of atoms: PrRhGe3, LaOsGe3, SrIrGe3, EuIrSi3